## BaGe2 polymorphs (calculated, machine-learned potential, ±7 meV/atom)

1) I4_1/amd, 82.0 Å³ per formula unit, relative energy 37 meV/atom; a = 4.723 Å, c = 14.708 Å; origin choice 2
   Ba (0.500, 0.750, 0.875): 12 Ge at 3.40–3.56 Å, 8 Ba at 4.37–4.72 Å
   Ge (0.000, 0.750, 0.208): 3 Ge at 2.45–2.66 Å, 6 Ba at 3.40–3.56 Å
2) Pnma, 88.6 Å³ per formula unit, relative energy 0 meV/atom; a = 9.032 Å, b = 6.780 Å, c = 11.581 Å
   Ba (0.843, 0.750, 0.406): 11 Ge at 3.45–3.77 Å, 8 Ba at 4.39–4.93 Å
   Ba (0.015, 0.750, 0.808): 9 Ge at 3.38–3.62 Å, 8 Ba at 4.39–4.92 Å
   Ge (0.808, 0.062, 0.649): 3 Ge at 2.54 Å, 5 Ba at 3.38–3.54 Å
   Ge (0.074, 0.250, 0.908): 3 Ge at 2.55–2.60 Å, 5 Ba at 3.38–3.77 Å
   Ge (0.305, 0.250, 0.041): 3 Ge at 2.54–2.60 Å, 5 Ba at 3.38–3.54 Å